# Isostructural AlBiQCl4, Q = S, Se and Te, I-4 (No. 82) (computed, machine-learned potential, ±0.7 kcal/mol per atom)

compound,a (Å),c (Å),volume per formula unit (Å³),energy of formation (kcal/mol)
AlBiSCl4,11.743,10.990,189.4,-215
AlBiSeCl4,11.890,11.122,196.5,-216
AlBiTeCl4,12.151,11.414,210.7,-210

---

# Isostructural GC6N9, G = La, Pr, Nd, Sm, Eu and Gd, Cmcm (No. 63) (±5 kJ/mol per atom)

compound	a (Å)	b (Å)	c (Å)	volume per formula unit (Å³)	G–N distance (Å)	formation energy (kJ/mol)
LaC6N9	8.037	11.473	10.149	234.0	2.59	51
PrC6N9	7.950	11.358	10.062	227.2	2.54	77
NdC6N9	7.917	11.325	10.039	225.0	2.52	73
SmC6N9	7.861	11.274	10.005	221.7	2.49	75
EuC6N9	7.830	11.263	10.004	220.6	2.48	160
GdC6N9	7.799	11.229	9.978	218.5	2.46	73

---

# Isostructural GCr2O4, G = Zn, Cd and Hg, Fd-3m (No. 227) (±0.03 eV/atom)

| compound | a (Å) | formation energy from the elements (eV/atom) |
| --- | --- | --- |
| ZnCr2O4 | 8.307 | -2.285 |
| CdCr2O4 | 8.576 | -2.112 |
| HgCr2O4 | 8.641 | -1.824 |

---

# Isostructural AlLF5, L = V, Cr, Fe, Co and Cu, Immm (No. 71) (±0.7 kcal/mol per atom)

compound: AlVF5, AlCrF5, AlFeF5, AlCoF5, AlCuF5
a (Å): 3.525, 3.590, 3.543, 3.514, 3.532
b (Å): 6.174, 6.187, 6.161, 6.130, 6.122
c (Å): 7.561, 7.449, 7.437, 7.408, 7.266
volume per formula unit (Å³): 82.3, 82.7, 81.2, 79.8, 78.6
energy of formation (kcal/mol): -561, -546, -531, -517, -485